Crystal structures of Rh2O3 (computed, machine-learned potential, ±3 kJ/mol)

a) Pbca, 50.8 Å³ per formula unit, relative energy 0.0 kJ/mol; a = 5.130 Å, b = 5.409 Å, c = 14.644 Å
   Rh (0.499, 0.180, 0.576): 6 O at 2.00–2.05 Å
   Rh (0.501, 0.748, 0.178): 6 O at 2.00–2.11 Å
   O (0.800, 0.969, 0.624): 4 Rh at 2.00–2.09 Å
   O (0.151, 0.342, 0.552): 4 Rh at 2.01–2.06 Å
   O (0.643, 0.611, 0.797): 4 Rh at 2.02–2.11 Å

b) Pnma, 51.5 Å³ per formula unit, relative energy 60.4 kJ/mol; a = 7.778 Å, b = 2.982 Å, c = 8.884 Å
   Rh (0.983, 0.750, 0.843): 6 O at 1.96–2.17 Å
   Rh (0.826, 0.750, 0.468): 6 O at 1.96–2.18 Å
   O (0.037, 0.750, 0.619): 4 Rh at 1.99–2.12 Å
   O (0.858, 0.750, 0.046): 5 Rh at 2.04–2.18 Å
   O (0.670, 0.750, 0.294): 3 Rh at 1.96 Å

c) C2/c, 55.4 Å³ per formula unit, relative energy 109.1 kJ/mol; a = 9.712 Å, b = 4.005 Å, c = 5.987 Å, β = 108.0 °
   Rh (0.156, 0.004, 0.577): 6 O at 2.01–2.09 Å
   O (0.302, 0.995, 0.401): 4 Rh at 2.01–2.05 Å
   O (0.000, 0.945, 0.250): 4 Rh at 2.08 Å

d) R-3c, 51.9 Å³ per formula unit, relative energy 2.5 kJ/mol; a = 5.111 Å, c = 13.764 Å
   Rh (0.333, 0.667, 0.015): 6 O at 2.03–2.05 Å
   O (0.300, 0.000, 0.250): 4 Rh at 2.03–2.05 Å

e) Pbcn, 49.7 Å³ per formula unit, relative energy 0.1 kJ/mol; a = 7.211 Å, b = 5.152 Å, c = 5.354 Å
   Rh (0.606, 0.250, 0.532): 6 O at 1.98–2.09 Å
   O (0.500, 0.551, 0.750): 4 Rh at 1.98–2.09 Å
   O (0.349, 0.106, 0.613): 4 Rh at 2.02–2.07 Å


Crystal structures of Rh2S3 (±0.8 kcal/mol)

A) Pbcn, 76.9 Å³ per formula unit, relative energy 0.0 kcal/mol; a = 8.437 Å, b = 5.967 Å, c = 6.108 Å
   Rh (0.393, 0.751, 0.533): 6 S at 2.30–2.39 Å
   S (0.500, 0.453, 0.750): 4 Rh at 2.30–2.39 Å
   S (0.349, 0.891, 0.893): 4 Rh at 2.33–2.38 Å
B) R-3c, 79.8 Å³ per formula unit, relative energy 1.2 kcal/mol; a = 5.956 Å, c = 15.580 Å
   Rh (0.667, 0.333, 0.183): 6 S at 2.34–2.37 Å
   S (0.300, 0.300, 0.250): 4 Rh at 2.34–2.37 Å


Crystal structures of Rh2ZnIn (±3 kJ/mol)

a) Fm-3m, 58.4 Å³ per formula unit, relative energy 0.0 kJ/mol; a = 6.159 Å
   Zn (0.500, 0.500, 0.000): 8 Rh at 2.67 Å, 6 In at 3.08 Å
   In (0.000, 0.000, 0.500): 8 Rh at 2.67 Å, 6 Zn at 3.08 Å
   Rh (0.750, 0.750, 0.250): 4 In at 2.67 Å, 4 Zn at 2.67 Å, 6 Rh at 3.08 Å
b) Cm, 60.1 Å³ per formula unit, relative energy 73.3 kJ/mol; a = 9.645 Å, b = 2.940 Å, c = 4.498 Å, β = 109.5 °
   Zn (0.636, 0.500, 0.198): 7 Rh at 2.67–2.71 Å, 4 In at 2.89–3.27 Å, 2 Zn at 2.94 Å
   In (0.867, 0.500, 0.806): 7 Rh at 2.65–2.72 Å, 4 Zn at 2.89–3.27 Å, 2 In at 2.94 Å
   Rh (0.619, 0.000, 0.689): 3 In at 2.65–2.71 Å, 4 Zn at 2.68–2.71 Å, 6 Rh at 2.80–3.49 Å
   Rh (0.879, 0.000, 0.307): 4 In at 2.66–2.72 Å, 3 Zn at 2.67–2.68 Å, 6 Rh at 2.80–3.49 Å


Crystal structures of Rh3Pt (±7 meV/atom)

A) Pm-3m, 55.7 Å³ per formula unit, relative energy 4 meV/atom; a = 3.818 Å
   Pt (0.500, 0.500, 0.500): 12 Rh at 2.70 Å
   Rh (0.500, 0.000, 0.000): 4 Pt at 2.70 Å, 8 Rh at 2.70 Å
B) I4/mmm, 55.7 Å³ per formula unit, relative energy 0 meV/atom; a = 3.816 Å, c = 7.644 Å
   Pt (0.000, 0.000, 0.000): 12 Rh at 2.70 Å
   Rh (0.000, 0.500, 0.250): 8 Rh at 2.70 Å, 4 Pt at 2.70 Å
   Rh (0.500, 0.500, 0.000): 4 Pt at 2.70 Å, 8 Rh at 2.70 Å